## Crystal structure (computed, ±3 kJ/mol per atom)

ZnGd2TiO6
Space group P2_1/c (No. 14), 20 atoms in the conventional cell
Cell: a = 5.335 Å, b = 5.648 Å, c = 9.279 Å, β = 124.58 °
Gd ×4 at 0.2687 0.4327 0.7514; neighbours 9 O at 2.26–3.21 Å
Ti ×2 at 0.0000 0.0000 0.5000; neighbours 6 O at 1.94–1.97 Å
Zn ×2 at 0.5000 0.5000 0.5000; neighbours 6 O at 2.07–2.12 Å
O ×4 at 0.6506 0.8145 0.4476; neighbours 1 Ti at 1.94 Å, 1 Zn at 2.12 Å, 3 Gd at 2.30–2.66 Å
O ×4 at 0.7593 0.2927 0.4416; neighbours 1 Ti at 1.97 Å, 1 Zn at 2.10 Å, 3 Gd at 2.31–2.72 Å
O ×4 at 0.1342 0.0386 0.7424; neighbours 1 Ti at 1.95 Å, 1 Zn at 2.07 Å, 3 Gd at 2.26–3.21 Å
Volume 115.1 Å³ per formula unit, formation energy -3206 kJ/mol